## Crystal structure (calculated, ±0.05 eV per atom)

YbPtSn
Space group P-62m (No. 189), 9 atoms in the conventional cell
Cell: a = 7.444 Å, c = 3.903 Å
Yb ×3 at 0.4050 0.4050 0.5000; neighbours 5 Pt at 2.99–3.01 Å, 6 Sn at 3.16–3.29 Å, 6 Yb at 3.90–3.92 Å
Sn ×3 at 0.0000 0.2619 0.0000; neighbours 4 Pt at 2.76–2.79 Å, 6 Yb at 3.16–3.29 Å, 2 Sn at 3.38 Å
Pt ×2 at 0.6667 0.3333 0.0000; neighbours 3 Sn at 2.79 Å, 6 Yb at 2.99 Å
Pt ×1 at 0.0000 0.0000 0.5000; neighbours 6 Sn at 2.76 Å, 3 Yb at 3.01 Å
Volume 62.4 Å³ per formula unit, formation energy −2.95 eV per formula unit

---

## Crystal structure (±0.03 eV per atom)

### MgCu4Al2Ga2As4O20
Space group P1 (No. 1), 33 atoms in the conventional cell
Cell: a = 5.492 Å, b = 7.415 Å, c = 10.566 Å, α = 89.49 °, β = 88.00 °, γ = 77.41 °
Mg ×1 at 0.4570 0.8800 0.0293; neighbours 4 O at 1.98–2.18 Å
Al ×1 at 0.5587 0.1426 0.6769; neighbours 4 O at 1.73–1.77 Å
Al ×1 at 0.9710 0.8745 0.1784; neighbours 4 O at 1.71–1.90 Å
Ga ×1 at 0.4668 0.8622 0.3311; neighbours 4 O at 1.81–1.87 Å
Ga ×1 at 0.0593 0.1302 0.8076; neighbours 4 O at 1.78–1.89 Å
Cu ×1 at 0.0769 0.4754 0.6466; neighbours 5 O at 1.89–2.30 Å
Cu ×1 at 0.3625 0.4639 0.1879; neighbours 3 O at 1.89–2.47 Å
Cu ×1 at 0.9629 0.5559 0.3641; neighbours 3 O at 1.92–2.30 Å
Cu ×1 at 0.5701 0.4642 0.8566; neighbours 5 O at 1.93–2.30 Å
As ×1 at 0.4541 0.2790 0.4053; neighbours 4 O at 1.67–1.69 Å
As ×1 at 0.0410 0.7320 0.8902; neighbours 4 O at 1.65–1.75 Å
As ×1 at 0.5486 0.7362 0.6179; neighbours 4 O at 1.66–1.70 Å
As ×1 at 0.9445 0.2649 0.0791; neighbours 4 O at 1.64–1.78 Å
O ×1 at 0.3995 0.1152 0.3070; neighbours 1 As at 1.69 Å, 1 Ga at 1.85 Å
O ×1 at 0.0364 0.8918 0.7777; neighbours 1 As at 1.67 Å, 1 Ga at 1.83 Å
O ×1 at 0.5377 0.9148 0.7189; neighbours 1 As at 1.70 Å, 1 Al at 1.77 Å
O ×1 at 0.8981 0.1166 0.1931; neighbours 1 As at 1.67 Å, 1 Al at 1.76 Å
O ×1 at 0.1751 0.3833 0.4728; neighbours 1 As at 1.69 Å, 2 Cu at 1.93–1.98 Å
O ×1 at 0.3352 0.6799 0.9443; neighbours 1 As at 1.70 Å, 1 Mg at 1.99 Å, 1 Cu at 2.03 Å
O ×1 at 0.8420 0.6618 0.5657; neighbours 1 As at 1.66 Å, 2 Cu at 1.89–2.30 Å
O ×1 at 0.6651 0.3377 0.0155; neighbours 1 As at 1.67 Å, 2 Cu at 1.95–2.47 Å
O ×1 at 0.2552 0.2525 0.7196; neighbours 1 Al at 1.73 Å, 1 Ga at 1.78 Å, 1 Cu at 1.90 Å
O ×1 at 0.2963 0.8149 0.1891; neighbours 1 Al at 1.75 Å, 1 Ga at 1.87 Å, 1 Mg at 1.98 Å
O ×1 at 0.7901 0.7766 0.2810; neighbours 1 Al at 1.71 Å, 1 Ga at 1.81 Å, 1 Cu at 1.92 Å
O ×1 at 0.7441 0.2422 0.7717; neighbours 1 Al at 1.73 Å, 1 Ga at 1.80 Å, 1 Cu at 1.93 Å
O ×1 at 0.5854 0.4339 0.3284; neighbours 1 As at 1.67 Å, 1 Cu at 1.94 Å
O ×1 at 0.9402 0.5580 0.8293; neighbours 1 As at 1.65 Å, 2 Cu at 2.09–2.30 Å
O ×1 at 0.4328 0.5731 0.6950; neighbours 1 As at 1.68 Å, 2 Cu at 1.98–2.30 Å
O ×1 at 0.0680 0.4431 0.1064; neighbours 1 As at 1.64 Å, 1 Cu at 1.89 Å
O ×1 at 0.6386 0.1669 0.5183; neighbours 1 As at 1.69 Å, 1 Al at 1.74 Å
O ×1 at 0.8483 0.8303 0.0185; neighbours 1 As at 1.75 Å, 1 Al at 1.90 Å, 1 Mg at 2.10 Å
O ×1 at 0.3694 0.8113 0.4929; neighbours 1 As at 1.69 Å, 1 Ga at 1.83 Å
O ×1 at 0.1588 0.1114 0.9774; neighbours 1 As at 1.78 Å, 1 Ga at 1.89 Å, 1 Mg at 2.18 Å
Volume 419.6 Å³ per formula unit, formation energy -58.88 eV per formula unit